## Rb2MgO2 polymorphs (computed, ±3 kJ/mol)

A) Ibam, 92.8 Å³ per formula unit, energy above the lowest 0.0 kJ/mol; a = 6.210 Å, b = 10.933 Å, c = 5.468 Å
   Rb: 6 O at 2.78–3.38 Å
   Mg: 4 O at 2.00 Å
   O: 2 Mg at 2.00 Å, 6 Rb at 2.78–3.38 Å

B) P2_1/c, 105.9 Å³ per formula unit, energy above the lowest 25.6 kJ/mol; a = 9.669 Å, b = 6.373 Å, c = 15.843 Å, β = 119.8 °
   Rb: 4 to 7 O at 2.69–3.68 Å
   Mg: 3 to 4 O at 1.87–2.00 Å
   O: 1 to 2 Mg at 1.87–2.00 Å, 5 Rb at 2.69–3.68 Å

## RbMg14M (P-6m2), M = Ti, V, Mn and Cu (±5 kJ/mol per atom)

compound	a (Å)	c (Å)	volume per formula unit (Å³)	M–Mg distance (Å)	formation energy from the elements (kJ/mol)
RbMg14Ti	6.549	10.443	387.9	3.06	280
RbMg14V	6.514	10.495	385.7	3.04	340
RbMg14Mn	6.528	10.559	389.7	3.08	263
RbMg14Cu	6.466	10.543	381.8	2.99	259

## Crystal structures

RbMg7
Space group P-6m2 (No. 187), 8 atoms in the conventional cell
Cell: a = 6.924 Å, c = 5.320 Å
Rb ×1 at 0.3333 0.6667 0.5000
Mg ×3 at 0.8293 0.6585 0.5000
Mg ×3 at 0.5167 0.4833 0.0000
Mg ×1 at 0.0000 0.0000 0.0000
Volume 220.9 Å³ per formula unit, formation energy 181 kJ/mol

---

BAsO4
Space group P3_121 (No. 152), 18 atoms in the conventional cell
Cell: a = 4.526 Å, c = 10.282 Å
B ×3 at 0.5411 0.0000 0.3333
As ×3 at 0.5440 0.0000 0.8333
O ×6 at 0.2789 0.8778 0.7054
O ×6 at 0.6880 0.6054 0.1119
Volume 60.8 Å³ per formula unit, formation energy -1126 kJ/mol
Same arrangement of atoms: FePO4, AlAsO4, GaAsO4, LiFeF4

---

Na14Hf4Si11Ge4SO48
Space group P1 (No. 1), 246 atoms in the conventional cell
Cell: a = 8.824 Å, b = 15.336 Å, c = 21.666 Å, α = 89.72 °, β = 89.84 °, γ = 89.85 °
Na: neighbours 6 to 9 O at 2.23–3.05 Å
Hf: neighbours 6 O at 1.94–2.33 Å
Si: neighbours 4 O at 1.60–1.66 Å
Ge: neighbours 5 to 6 O at 1.77–2.19 Å
S: neighbours 4 O at 1.45–1.49 Å
O: neighbours 0 to 1 S at 1.45–1.49 Å, 0 to 1 Ge at 1.77–2.19 Å, 1 to 3 Na at 2.23–3.05 Å, 0 to 1 Si at 1.60–1.66 Å, 0 to 1 Hf at 1.94–2.33 Å
Volume 977.3 Å³ per formula unit, formation energy -21895 kJ/mol

## Rb2MnL4 (I4/mmm), L = F, Cl and Br (±0.03 eV/atom)

Rb2MnF4: a 4.199 Å; c 13.771 Å; volume per formula unit 121.4 Å³; L–Mn distance 2.10 Å; formation energy from the elements −3.027 eV/atom. Rb2MnCl4: a 5.001 Å; c 16.056 Å; volume per formula unit 200.8 Å³; L–Mn distance 2.50 Å; formation energy from the elements −2.074 eV/atom. Rb2MnBr4: a 5.288 Å; c 16.796 Å; volume per formula unit 234.8 Å³; L–Mn distance 2.64 Å; formation energy from the elements −1.732 eV/atom.

## Rb3Mn polymorphs (±0.6 kcal/mol)

1) I4/mmm, 239.2 Å³ per formula unit, relative energy 0.1 kcal/mol
   Rb: 4 Mn at 4.32 Å, 8 Rb at 4.32–4.56 Å
   Rb: 8 Rb at 4.32 Å, 4 Mn at 4.56 Å
   Mn: 12 Rb at 4.32–4.56 Å
2) Fm-3m, 237.4 Å³ per formula unit, relative energy 0.0 kcal/mol
   Rb: 10 Rb at 4.26–4.91 Å, 4 Mn at 4.26 Å
   Rb: 8 Rb at 4.26 Å
   Mn: 8 Rb at 4.26 Å

## Crystal structure (±0.7 kcal/mol per atom)

### Rb11Mn8O16
Space group F222 (No. 22), 560 atoms in the conventional cell
Cell: a = 12.221 Å, b = 19.829 Å, c = 43.894 Å
Rb ×8 at 0.0000 0.1758 0.0000
Rb ×8 at 0.2500 0.5949 0.7500
Rb ×16 at 0.0086 0.1626 0.7287
Rb ×16 at 0.2527 0.9086 0.9298
Rb ×16 at 0.7468 0.9137 0.8857
Rb ×16 at 0.9965 0.6673 0.9558
Rb ×16 at 0.2539 0.4169 0.7979
Rb ×16 at 0.0030 0.6696 0.8592
Rb ×16 at 0.9954 0.1726 0.8235
Rb ×16 at 0.7545 0.9209 0.9823
Rb ×16 at 0.0020 0.1560 0.9101
Rb ×16 at 0.7523 0.0745 0.8357
Mn ×4 at 0.5000 0.0000 0.0000
Mn ×4 at 0.5000 0.0000 0.5000
Mn ×8 at 0.5000 0.0000 0.8126
Mn ×8 at 0.0000 0.0000 0.8749
Mn ×8 at 0.5000 0.0000 0.9372
Mn ×8 at 0.5000 0.0000 0.7489
Mn ×8 at 0.5000 0.0000 0.8755
Mn ×8 at 0.0000 0.0000 0.9389
Mn ×8 at 0.5000 0.0000 0.6873
Mn ×8 at 0.2500 0.7500 0.5952
Mn ×8 at 0.2500 0.2500 0.9075
Mn ×8 at 0.2500 0.2500 0.8439
Mn ×8 at 0.2500 0.7500 0.5314
Mn ×8 at 0.2500 0.2500 0.7801
Mn ×8 at 0.2500 0.7500 0.7180
Mn ×8 at 0.2500 0.2500 0.9689
Mn ×8 at 0.2500 0.7500 0.6564
O ×8 at 0.2500 0.1733 0.7500
O ×8 at 0.3540 0.7500 0.7500
O ×16 at 0.1039 0.9965 0.9070
O ×16 at 0.8460 0.2876 0.9975
O ×16 at 0.5999 0.9676 0.8416
O ×16 at 0.1469 0.7612 0.9369
O ×16 at 0.0901 0.0428 0.8461
O ×16 at 0.1652 0.7022 0.8107
O ×16 at 0.3547 0.2251 0.8153
O ×16 at 0.5989 0.0252 0.9693
O ×16 at 0.3985 0.9829 0.7810
O ×16 at 0.9222 0.0529 0.9675
O ×16 at 0.3498 0.2720 0.8759
O ×16 at 0.1842 0.8085 0.8762
O ×16 at 0.0297 0.5681 0.9089
O ×16 at 0.7909 0.8165 0.9362
O ×16 at 0.4438 0.9383 0.7201
Volume 664.8 Å³ per formula unit, formation energy -1456 kcal/mol